# Mixtures of solids and their lowest-energy products at 0 K (calculated)

28 EuO + 14 Nb2O5 ⟶ Eu2Nb5O9 + 3 Eu5Nb4O15 + 11 EuNbO4
Formation energies (kcal/mol): EuO -142.5; Nb2O5 -458.6; Eu2Nb5O9 -1024.4; Eu5Nb4O15 -1782.3; EuNbO4 -452.2.
ΔE = 1×(-1024.4) + 3×(-1782.3) + 11×(-452.2) − 28×(-142.5) − 14×(-458.6) ≈ -935 ± 15 kcal/mol

SrS + W: no products of lower energy found

3 Cs2O + 2 Y ⟶ 6 Cs + Y2O3
Formation energies (kcal/mol): Cs2O -81; Y 0; Cs 0; Y2O3 -460.
ΔE = 6×(0) + 1×(-460) − 3×(-81) − 2×(0) = -217 ± 5 kcal/mol

Er2O3 + CdO: no products of lower energy found

MgSe + Nd ⟶ Mg + NdSe
Formation energies (kcal/mol): MgSe -70.21; Nd 0.00; Mg 0.00; NdSe -99.69.
ΔE = 1×(0.00) + 1×(-99.69) − 1×(-70.21) − 1×(0.00) ≈ -29 ± 3 kcal/mol

MgSe + Nd2Se3: no products of lower energy found

10 Bi2O3 + 12 U ⟶ 17 Bi + 3 BiU4O10
Formation energies (kcal/mol): Bi2O3 -136.6; U 0.0; Bi 0.0; BiU4O10 -1143.6.
ΔE = 17×(0.0) + 3×(-1143.6) − 10×(-136.6) − 12×(0.0) ≈ -2065 ± 18 kcal/mol

MoF6 + BF3: no products of lower energy found


TcBr4 + 2 Hg2Br2 -> Tc + 4 HgBr2
Formation energies (kJ/mol): TcBr4 -209; Hg2Br2 -191; Tc 0; HgBr2 -163.
ΔE = 1×(0) + 4×(-163) − 1×(-209) − 2×(-191) = -61 ± 20 kJ/mol

PtS2 + Al2S3: no products of lower energy found

Tb2Se3 + Dy -> DySe + 2 TbSe
Formation energies (kJ/mol): Tb2Se3 -1045; Dy 0; DySe -396; TbSe -397.
ΔE = 1×(-396) + 2×(-397) − 1×(-1045) − 1×(0) = -145 ± 20 kJ/mol

BaBr2 + Ga: no products of lower energy found

YCl3 + Hg2Cl2: no products of lower energy found

Rb2S + 2 Hf -> 2 Rb + Hf2S
Formation energies (kJ/mol): Rb2S -351; Hf 0; Rb 0; Hf2S -353.
ΔE = 2×(0) + 1×(-353) − 1×(-351) − 2×(0) = -2 ± 16 kJ/mol

3 PbS + 2 Pm -> 3 Pb + Pm2S3
Formation energies (kJ/mol): PbS -95.5; Pm 0.0; Pb 0.0; Pm2S3 -1138.7.
ΔE = 3×(0.0) + 1×(-1138.7) − 3×(-95.5) − 2×(0.0) ≈ -852 ± 30 kJ/mol

Y2O3 + Pu: no products of lower energy found

3 SnI2 + 5 Rh -> 2 RhI3 + 3 RhSn
Formation energies (kJ/mol): SnI2 -150.0; Rh 0.0; RhI3 -128.8; RhSn -105.8.
ΔE = 2×(-128.8) + 3×(-105.8) − 3×(-150.0) − 5×(0.0) ≈ -125 ± 30 kJ/mol

2 P2O5 + 4 UO3 -> O2 + 4 UPO5
Formation energies (kJ/mol): P2O5 -1521.9; UO3 -1242.6; O2 0.0; UPO5 -2068.1.
ΔE = 1×(0.0) + 4×(-2068.1) − 2×(-1521.9) − 4×(-1242.6) ≈ -258 ± 60 kJ/mol


As2Te3 + 3 Sr -> 2 As + 3 SrTe   -279 ± 7 kcal/mol
HfO2 + Ga: no products of lower energy found
WO2 + Ni: no products of lower energy found
CuS + Pr2S3 -> PrS2 + CuPrS2   -6 ± 4 kcal/mol
HCl + HfCl4: no products of lower energy found
HgO + 2 Pd -> PdHg + PdO   -22 ± 1.8 kcal/mol
FeS + Re: no products of lower energy found
PbCl2 + Re: no products of lower energy found